Crystal structures (computed, machine-learned potential, ±0.05 eV per atom)

### Sc11Al2Ge8
Space group I4/mmm (No. 139), 84 atoms in the conventional cell
Cell: a = 10.359 Å, c = 14.899 Å
Sc ×16 at 0.5000 0.7518 0.1890; neighbours 7 Ge at 2.73–3.11 Å, 10 Sc at 3.22–4.07 Å
Sc ×16 at 0.0000 0.3349 0.1030; neighbours 5 Ge at 2.71–2.78 Å, 2 Al at 2.96 Å, 8 Sc at 3.07–3.72 Å
Sc ×8 at 0.3272 0.3272 0.0000; neighbours 6 Ge at 2.59–3.13 Å, 1 Al at 2.94 Å, 10 Sc at 3.44–3.72 Å
Sc ×4 at 0.0000 0.0000 0.1711; neighbours 5 Ge at 2.99–3.12 Å, 4 Al at 3.15 Å, 8 Sc at 3.34–3.61 Å
Al ×8 at 0.6263 0.3737 0.5000; neighbours 2 Al at 2.62 Å, 2 Ge at 2.80 Å, 7 Sc at 2.94–3.15 Å
Ge ×16 at 0.2041 0.2041 0.1718; neighbours 1 Ge at 2.69 Å, 8 Sc at 2.71–3.13 Å, 1 Al at 2.80 Å
Ge ×8 at 0.6461 0.0000 0.5000; neighbours 8 Sc at 2.59–3.01 Å
Ge ×4 at 0.0000 0.0000 0.3808; neighbours 9 Sc at 2.81–3.12 Å
Ge ×4 at 0.0000 0.5000 0.2500; neighbours 8 Sc at 2.73–2.78 Å
Volume 399.7 Å³ per formula unit, formation energy -18.06 eV per formula unit

### Cs2GeTe4
Space group Pnma (No. 62), 28 atoms in the conventional cell
Cell: a = 12.451 Å, b = 11.444 Å, c = 7.622 Å
Cs ×8 at 0.3551 0.5563 0.5981; neighbours 9 Te at 3.82–4.13 Å, 4 Cs at 4.11–4.80 Å, 1 Ge at 4.34 Å
Ge ×4 at 0.5620 0.7500 0.0071; neighbours 4 Te at 2.55–2.65 Å, 2 Cs at 4.34 Å
Te ×4 at 0.2120 0.7500 0.2630; neighbours 1 Ge at 2.56 Å, 4 Cs at 3.82 Å
Te ×8 at 0.0697 0.0762 0.5860; neighbours 1 Ge at 2.65 Å, 1 Te at 2.79 Å, 4 Cs at 3.84–4.02 Å
Te ×4 at 0.8830 0.2500 0.1853; neighbours 1 Ge at 2.55 Å, 6 Cs at 4.00–4.13 Å
Volume 271.5 Å³ per formula unit, formation energy -5.01 eV per formula unit

### Sr2Y2W2O7
Space group Ima2 (No. 46), 52 atoms in the conventional cell
Cell: a = 24.103 Å, b = 5.659 Å, c = 5.587 Å
Sr ×8 at 0.8535 0.5284 0.9939; neighbours 9 O at 2.48–3.30 Å
Y ×4 at 0.5000 0.5000 0.9662; neighbours 8 O at 2.35–2.76 Å
Y ×4 at 0.7500 0.0509 0.0264; neighbours 4 O at 2.12–2.21 Å
W ×8 at 0.9509 0.4993 0.4665; neighbours 4 O at 2.04 Å, 1 W at 2.37 Å
O ×4 at 0.7500 0.4221 0.9207; neighbours 2 Y at 2.18–2.21 Å, 2 Sr at 2.60 Å
O ×8 at 0.9343 0.7184 0.7478; neighbours 2 W at 2.04 Å, 2 Y at 2.35–2.74 Å, 2 Sr at 2.61–2.80 Å
O ×8 at 0.9333 0.2818 0.1837; neighbours 2 W at 2.04 Å, 2 Y at 2.36–2.76 Å, 2 Sr at 2.60–3.13 Å
O ×8 at 0.8327 0.9544 0.9415; neighbours 1 Y at 2.12 Å, 4 Sr at 2.48–3.30 Å
Volume 190.5 Å³ per formula unit, formation energy -34.90 eV per formula unit

### Li2FeTiO4
Space group P1 (No. 1), 32 atoms in the conventional cell
Cell: a = 4.151 Å, b = 7.640 Å, c = 9.583 Å, α = 101.49 °, β = 90.34 °, γ = 105.55 °
Li ×1 at 0.3197 0.6275 0.5587; neighbours 6 O at 1.99–2.19 Å
Li ×1 at 0.0772 0.1276 0.3086; neighbours 6 O at 1.99–2.19 Å
Li ×1 at 0.8124 0.6275 0.0585; neighbours 6 O at 1.99–2.19 Å
Li ×1 at 0.5618 0.1276 0.8085; neighbours 6 O at 1.99–2.19 Å
Li ×1 at 0.7255 0.4835 0.7751; neighbours 5 O at 2.00–2.16 Å
Li ×1 at 0.4785 0.9835 0.5246; neighbours 5 O at 2.00–2.15 Å
Li ×1 at 0.2436 0.4834 0.2749; neighbours 5 O at 2.00–2.11 Å
Li ×1 at 0.9930 0.9835 0.0251; neighbours 5 O at 2.00–2.11 Å
Ti ×1 at 0.8442 0.7562 0.3669; neighbours 6 O at 1.89–2.27 Å, 1 Fe at 2.77 Å
Ti ×1 at 0.6622 0.2559 0.1170; neighbours 6 O at 1.89–2.26 Å, 1 Fe at 2.80 Å
Ti ×1 at 0.3425 0.7557 0.8667; neighbours 6 O at 1.89–2.27 Å, 1 Fe at 2.77 Å
Ti ×1 at 0.0904 0.2561 0.6168; neighbours 6 O at 1.89–2.27 Å, 1 Fe at 2.75 Å
Fe ×1 at 0.6960 0.3717 0.4424; neighbours 6 O at 2.01–2.28 Å, 1 Ti at 2.75 Å
Fe ×1 at 0.4448 0.8715 0.1924; neighbours 6 O at 2.01–2.28 Å, 1 Ti at 2.77 Å
Fe ×1 at 0.1819 0.3715 0.9426; neighbours 6 O at 2.01–2.28 Å, 1 Ti at 2.80 Å
Fe ×1 at 0.9438 0.8716 0.6925; neighbours 6 O at 2.01–2.28 Å, 1 Ti at 2.77 Å
O ×1 at 0.1920 0.3650 0.4524; neighbours 1 Ti at 1.92 Å, 3 Li at 1.99–2.07 Å, 2 Fe at 2.08 Å
O ×1 at 0.9413 0.8649 0.2022; neighbours 1 Ti at 1.92 Å, 3 Li at 1.99–2.06 Å, 2 Fe at 2.08 Å
O ×1 at 0.6790 0.3651 0.9520; neighbours 1 Ti at 1.92 Å, 3 Li at 1.99–2.06 Å, 2 Fe at 2.08 Å
O ×1 at 0.4406 0.8651 0.7022; neighbours 1 Ti at 1.92 Å, 3 Li at 1.99–2.07 Å, 2 Fe at 2.08 Å
O ×1 at 0.8311 0.6434 0.5347; neighbours 1 Ti at 1.96 Å, 2 Fe at 2.01 Å, 2 Li at 2.08–2.11 Å
O ×1 at 0.5730 0.1431 0.2850; neighbours 1 Ti at 1.96 Å, 2 Fe at 2.01 Å, 2 Li at 2.05–2.14 Å
O ×1 at 0.3276 0.6432 0.0347; neighbours 1 Ti at 1.96 Å, 2 Fe at 2.01 Å, 2 Li at 2.06–2.13 Å
O ×1 at 0.0768 0.1435 0.7847; neighbours 1 Ti at 1.96 Å, 2 Fe at 2.01 Å, 2 Li at 2.06–2.12 Å
O ×1 at 0.3872 0.7509 0.3733; neighbours 2 Ti at 1.89–2.27 Å, 3 Li at 2.00–2.16 Å, 1 Fe at 2.11 Å
O ×1 at 0.1153 0.2509 0.1236; neighbours 2 Ti at 1.89–2.26 Å, 3 Li at 2.00–2.15 Å, 1 Fe at 2.11 Å
O ×1 at 0.8858 0.7512 0.8734; neighbours 2 Ti at 1.89–2.27 Å, 3 Li at 2.00–2.16 Å, 1 Fe at 2.10 Å
O ×1 at 0.6343 0.2513 0.6233; neighbours 2 Ti at 1.89–2.27 Å, 3 Li at 2.00–2.16 Å, 1 Fe at 2.10 Å
O ×1 at 0.9986 0.0020 0.4968; neighbours 2 Ti at 1.97 Å, 3 Li at 2.05–2.19 Å, 1 Fe at 2.28 Å
O ×1 at 0.7507 0.5017 0.2468; neighbours 2 Ti at 1.98 Å, 3 Li at 2.09–2.19 Å, 1 Fe at 2.28 Å
O ×1 at 0.5001 0.0021 0.9969; neighbours 2 Ti at 1.98 Å, 3 Li at 2.09–2.19 Å, 1 Fe at 2.28 Å
O ×1 at 0.2491 0.5021 0.7467; neighbours 2 Ti at 1.98 Å, 3 Li at 2.04–2.19 Å, 1 Fe at 2.28 Å
Volume 71.6 Å³ per formula unit, formation energy -19.88 eV per formula unit

### K3Zr
Space group Fm-3m (No. 225), 16 atoms in the conventional cell
Cell: a = 9.288 Å
K ×8 at 0.2500 0.7500 0.7500; neighbours 10 K at 4.02–4.64 Å, 4 Zr at 4.02 Å
K ×4 at 0.0000 0.5000 0.0000; neighbours 8 K at 4.02 Å, 6 Zr at 4.64 Å
Zr ×4 at 0.0000 0.0000 0.0000; neighbours 14 K at 4.02–4.64 Å
Volume 200.3 Å³ per formula unit, formation energy 4.27 eV per formula unit
Same arrangement of atoms: K3Y, Yb3Re, Tc3Ge, Rb3Hf

### Li4Co2MnO7
Space group Cm (No. 8), 56 atoms in the conventional cell
Cell: a = 14.782 Å, b = 2.814 Å, c = 12.307 Å, β = 118.07 °
Li ×2 at 0.2331 0.0000 0.0975; neighbours 6 O at 1.96–2.36 Å
Li ×2 at 0.5601 0.5000 0.3513; neighbours 6 O at 1.88–2.22 Å
Li ×2 at 0.4294 0.5000 0.6416; neighbours 6 O at 1.96–2.12 Å
Li ×2 at 0.7797 0.0000 0.9310; neighbours 6 O at 1.94–2.17 Å
Li ×2 at 0.1478 0.5000 0.2230; neighbours 6 O at 1.94–2.16 Å
Li ×2 at 0.4952 0.0000 0.4791; neighbours 6 O at 1.91–2.36 Å
Li ×2 at 0.8509 0.5000 0.7780; neighbours 6 O at 1.99–2.15 Å
Li ×2 at 0.3649 0.5000 0.2867; neighbours 6 O at 1.96–2.13 Å
Mn ×2 at 0.9993 0.0000 0.9997; neighbours 6 O at 1.86–1.93 Å, 2 Mn at 2.81 Å
Mn ×2 at 0.2871 0.0000 0.4245; neighbours 6 O at 1.77–2.02 Å, 2 Mn at 2.81 Å
Co ×2 at 0.7135 0.0000 0.5723; neighbours 6 O at 1.91 Å
Co ×2 at 0.5720 0.0000 0.8570; neighbours 6 O at 1.89–1.95 Å
Co ×2 at 0.4265 0.0000 0.1440; neighbours 6 O at 1.85–2.04 Å
Co ×2 at 0.6414 0.5000 0.7136; neighbours 6 O at 1.90 Å
O ×2 at 0.0957 0.5000 0.0268; neighbours 2 Mn at 1.92 Å, 1 Co at 1.95 Å, 3 Li at 2.16–2.28 Å
O ×2 at 0.4647 0.0000 0.3101; neighbours 1 Co at 1.85 Å, 5 Li at 1.88–1.96 Å
O ×2 at 0.3105 0.0000 0.5996; neighbours 2 Co at 1.92 Å, 3 Li at 1.99–2.12 Å, 1 Mn at 2.02 Å
O ×2 at 0.6661 0.5000 0.8812; neighbours 3 Co at 1.90–1.92 Å, 3 Li at 2.05–2.36 Å
O ×2 at 0.5248 0.5000 0.1627; neighbours 1 Mn at 1.86 Å, 2 Co at 1.96 Å, 3 Li at 2.13 Å
O ×2 at 0.3836 0.5000 0.4643; neighbours 2 Mn at 1.90 Å, 4 Li at 1.96–2.11 Å
O ×2 at 0.7376 0.0000 0.7393; neighbours 3 Co at 1.91 Å, 3 Li at 2.06–2.14 Å
O ×2 at 0.3310 0.5000 0.1081; neighbours 2 Co at 1.89 Å, 4 Li at 1.94–2.01 Å
O ×2 at 0.6909 0.0000 0.4063; neighbours 1 Co at 1.91 Å, 2 Mn at 1.94 Å, 3 Li at 2.04–2.22 Å
O ×2 at 0.5468 0.0000 0.6919; neighbours 3 Co at 1.89–1.91 Å, 3 Li at 2.09–2.36 Å
O ×2 at 0.9027 0.5000 0.9665; neighbours 2 Mn at 1.91 Å, 1 Co at 2.04 Å, 3 Li at 2.07–2.17 Å
O ×2 at 0.2491 0.0000 0.2648; neighbours 1 Mn at 1.77 Å, 5 Li at 1.94–2.13 Å
O ×2 at 0.6181 0.5000 0.5477; neighbours 3 Co at 1.90 Å, 3 Li at 2.13–2.15 Å
O ×2 at 0.4748 0.5000 0.8316; neighbours 1 Mn at 1.93 Å, 2 Co at 1.93 Å, 3 Li at 2.11–2.15 Å
Volume 112.9 Å³ per formula unit, formation energy -26.65 eV per formula unit

---

ScQGe, Q = Co, Rh and Ir, space group Pnma (No. 62)

ScCoGe: a 6.468 Å; b 4.034 Å; c 7.036 Å; volume per formula unit 45.9 Å³; Q–Ge distance 2.38 Å; formation energy from the elements -2.40 eV per formula unit. ScRhGe: a 6.488 Å; b 4.096 Å; c 7.390 Å; volume per formula unit 49.1 Å³; Q–Ge distance 2.46 Å; formation energy from the elements -3.13 eV per formula unit. ScIrGe: a 6.439 Å; b 4.102 Å; c 7.449 Å; volume per formula unit 49.2 Å³; Q–Ge distance 2.48 Å; formation energy from the elements -3.01 eV per formula unit.

---

Crystal structures

Sc3Co2Ge3
Space group Cmcm (No. 63), 32 atoms in the conventional cell
Cell: a = 4.009 Å, b = 9.915 Å, c = 13.158 Å
Sc ×8 at 0.5000 0.4201 0.3888; neighbours 7 Ge at 2.81–3.13 Å, 4 Co at 2.89–3.00 Å, 7 Sc at 3.28–4.01 Å
Sc ×4 at 0.5000 0.1455 0.2500; neighbours 5 Ge at 2.77–2.97 Å, 4 Co at 2.94 Å, 8 Sc at 3.28–4.01 Å
Co ×8 at 0.0000 0.2115 0.4059; neighbours 4 Ge at 2.32–2.45 Å, 6 Sc at 2.89–3.00 Å, 2 Co at 3.28 Å
Ge ×8 at 0.5000 0.1186 0.4592; neighbours 3 Co at 2.32–2.45 Å, 1 Ge at 2.58 Å, 6 Sc at 2.77–3.13 Å
Ge ×4 at 0.0000 0.3460 0.2500; neighbours 2 Co at 2.45 Å, 7 Sc at 2.81–2.97 Å
Volume 130.8 Å³ per formula unit, formation energy -6.42 eV per formula unit

Fe21HO32
Space group Cmc2_1 (No. 36), 216 atoms in the conventional cell
Cell: a = 11.759 Å, b = 11.831 Å, c = 16.643 Å
Fe ×4 at 0.0000 0.9994 0.9989; neighbours 4 O at 1.89 Å
Fe ×8 at 0.2494 0.2512 0.7494; neighbours 4 O at 1.86–1.88 Å
Fe ×4 at 0.0000 0.8730 0.6871; neighbours 6 O at 1.95–2.04 Å
Fe ×8 at 0.7565 0.6237 0.9328; neighbours 6 O at 1.93–2.07 Å
Fe ×4 at 0.0000 0.8662 0.1897; neighbours 6 O at 1.92–2.08 Å
Fe ×8 at 0.7589 0.6229 0.4325; neighbours 6 O at 1.92–2.11 Å
Fe ×8 at 0.8761 0.7434 0.5662; neighbours 6 O at 1.92–2.09 Å
Fe ×8 at 0.6344 0.5006 0.8089; neighbours 6 O at 1.92–2.09 Å
Fe ×8 at 0.8762 0.7437 0.0657; neighbours 6 O at 1.92–2.08 Å
Fe ×4 at 0.0000 0.7553 0.8762; neighbours 4 O at 1.89–1.90 Å
Fe ×4 at 0.0000 0.7545 0.3759; neighbours 4 O at 1.76–1.93 Å
Fe ×8 at 0.7496 0.4999 0.6228; neighbours 4 O at 1.76–1.93 Å
Fe ×4 at 0.0000 0.4835 0.7449; neighbours 4 O at 1.81–2.02 Å
Fe ×4 at 0.0000 0.4998 0.0016; neighbours 4 O at 1.87 Å
H ×4 at 0.0000 0.6766 0.7486; neighbours 1 O at 0.98 Å
O ×4 at 0.0000 0.8845 0.8089; neighbours 4 Fe at 1.90–2.09 Å
O ×4 at 0.0000 0.8875 0.3087; neighbours 4 Fe at 1.93–2.06 Å
O ×8 at 0.8660 0.7527 0.4425; neighbours 4 Fe at 1.93–2.07 Å
O ×8 at 0.8679 0.7520 0.9408; neighbours 4 Fe at 1.89–2.11 Å
O ×4 at 0.0000 0.8689 0.0645; neighbours 4 Fe at 1.89–2.08 Å
O ×8 at 0.7375 0.6249 0.3180; neighbours 3 Fe at 1.86–1.92 Å
O ×4 at 0.0000 0.8697 0.5643; neighbours 4 Fe at 1.89–2.09 Å
O ×8 at 0.8770 0.7632 0.6818; neighbours 3 Fe at 1.88–1.95 Å
O ×8 at 0.7373 0.6265 0.8178; neighbours 3 Fe at 1.87–1.93 Å
O ×8 at 0.6318 0.4998 0.9336; neighbours 4 Fe at 1.89–2.08 Å
O ×8 at 0.8745 0.7630 0.1805; neighbours 3 Fe at 1.86–1.92 Å
O ×8 at 0.7478 0.6342 0.0564; neighbours 4 Fe at 1.93–2.06 Å
O ×8 at 0.7481 0.6336 0.5559; neighbours 4 Fe at 1.93–2.07 Å
O ×8 at 0.6149 0.5009 0.6896; neighbours 4 Fe at 1.93–2.07 Å
O ×4 at 0.0000 0.6357 0.7996; neighbours 1 H at 0.98 Å, 2 Fe at 1.90–2.02 Å
O ×4 at 0.0000 0.6385 0.5555; neighbours 3 Fe at 1.87–1.92 Å
O ×4 at 0.0000 0.6329 0.3154; neighbours 2 Fe at 1.76–1.81 Å
O ×4 at 0.0000 0.6386 0.0548; neighbours 3 Fe at 1.87–1.92 Å
O ×8 at 0.8642 0.5015 0.9430; neighbours 3 Fe at 1.87–1.93 Å
O ×8 at 0.8719 0.4965 0.6833; neighbours 2 Fe at 1.76–1.83 Å
Volume 578.9 Å³ per formula unit, formation energy -88.20 eV per formula unit

Ba4Ge2Te5Se3
Space group P1 (No. 1), 14 atoms in the conventional cell
Cell: a = 7.247 Å, b = 7.458 Å, c = 9.280 Å, α = 71.71 °, β = 89.99 °, γ = 89.96 °
Ba ×1 at 0.2575 0.7600 0.0545; neighbours 3 Se at 3.32–3.40 Å, 5 Te at 3.42–3.84 Å
Ba ×1 at 0.7371 0.2354 0.9369; neighbours 3 Se at 3.26–3.38 Å, 5 Te at 3.44–3.89 Å
Ba ×1 at 0.2578 0.7746 0.5607; neighbours 3 Se at 3.33–3.42 Å, 6 Te at 3.43–4.37 Å
Ba ×1 at 0.7405 0.2243 0.4478; neighbours 3 Se at 3.30–3.43 Å, 6 Te at 3.47–4.33 Å
Ge ×1 at 0.2466 0.2136 0.6989; neighbours 2 Se at 2.35–2.36 Å, 2 Te at 2.56 Å
Ge ×1 at 0.7480 0.7807 0.3021; neighbours 1 Se at 2.35 Å, 3 Te at 2.55–2.57 Å
Te ×1 at 0.2511 0.3938 0.8937; neighbours 1 Ge at 2.57 Å, 4 Ba at 3.48–3.89 Å
Te ×1 at 0.7503 0.6016 0.1060; neighbours 1 Ge at 2.57 Å, 4 Ba at 3.52–3.84 Å
Te ×1 at 0.2520 0.3913 0.4139; neighbours 1 Ge at 2.56 Å, 5 Ba at 3.53–4.37 Å
Te ×1 at 0.7528 0.6133 0.5901; neighbours 1 Ge at 2.57 Å, 5 Ba at 3.55–4.33 Å
Te ×1 at 0.0154 0.0136 0.2404; neighbours 1 Ge at 2.55 Å, 4 Ba at 3.42–3.47 Å
Se ×1 at 0.5001 0.0039 0.7539; neighbours 1 Ge at 2.36 Å, 4 Ba at 3.26–3.34 Å
Se ×1 at 0.9951 0.0050 0.7540; neighbours 1 Ge at 2.35 Å, 4 Ba at 3.34–3.42 Å
Se ×1 at 0.4958 0.9887 0.2472; neighbours 1 Ge at 2.35 Å, 4 Ba at 3.32–3.43 Å
Volume 476.2 Å³ per formula unit, formation energy -19.46 eV per formula unit

---

Polymorphs of Sc2H10S3O17 (±20 kJ/mol)

1) P1, 350.7 Å³ per formula unit, energy above the lowest 335.8 kJ/mol
   Sc: 6 to 7 O at 1.95–2.87 Å, 0 to 2 H at 2.41–2.43 Å
   H: 0 to 1 O at 0.96–1.04 Å, 0 to 1 Sc at 2.41–2.43 Å
   S: 3 to 4 O at 1.42–1.52 Å
   O: 0 to 2 H at 0.96–1.04 Å, 0 to 2 O at 1.39–1.49 Å, 0 to 1 S at 1.42–1.52 Å, 0 to 2 Sc at 1.95–2.87 Å
2) P1, 352.5 Å³ per formula unit, energy above the lowest 271.0 kJ/mol
   Sc: 6 to 7 O at 1.87–2.36 Å
   H: 0 to 1 O at 0.96–1.00 Å, 0 to 1 H at 0.74 Å
   S: 3 to 4 O at 1.42–1.69 Å
   O: 0 to 1 H at 0.96–1.00 Å, 0 to 1 O at 1.20–1.45 Å, 0 to 1 S at 1.42–1.69 Å, 0 to 2 Sc at 1.87–2.36 Å
3) P-1, 379.3 Å³ per formula unit, energy above the lowest 220.7 kJ/mol
   Sc: 6 to 7 O at 2.02–2.17 Å
   H: 0 to 1 O at 0.97–1.00 Å, 0 to 1 H at 0.74 Å, 0 to 1 S at 1.33 Å
   S: 0 to 1 H at 1.33 Å, 3 to 4 O at 1.42–1.56 Å
   O: 0 to 1 S at 1.42–1.56 Å, 0 to 2 Sc at 2.02–2.17 Å, 0 to 2 O at 1.47 Å, 0 to 2 H at 0.97–1.00 Å
4) P1, 369.5 Å³ per formula unit, energy above the lowest 0.0 kJ/mol
   Sc: 6 to 7 O at 2.00–2.28 Å, 0 to 2 H at 2.39–2.42 Å
   H: 0 to 1 O at 0.97–1.01 Å, 0 to 1 H at 0.74 Å, 0 to 1 Sc at 2.39–2.42 Å
   S: 4 O at 1.42–1.54 Å
   O: 0 to 2 H at 0.97–1.01 Å, 0 to 1 O at 1.45 Å, 0 to 1 S at 1.42–1.54 Å, 0 to 2 Sc at 2.00–2.28 Å